# Relaxed crystal structures (computed, from a machine-learned potential, ±5 kJ/mol per atom)

### LiEuF2
Space group I4_1/amd (No. 141), 32 atoms in the conventional cell, origin choice 2
Cell: a = 7.192 Å, c = 11.348 Å
Li ×8 at 0.0000 0.5000 0.5000; neighbours 2 F at 1.78 Å
Eu ×8 at 0.5000 0.0000 0.5000; neighbours 4 F at 2.53 Å
F ×16 at 0.6939 0.7500 0.5968; neighbours 1 Li at 1.78 Å, 2 Eu at 2.53 Å
Volume 73.4 Å³ per formula unit, formation energy -1064 kJ/mol

### LiV3O6
Space group C2 (No. 5), 20 atoms in the conventional cell
Cell: a = 4.728 Å, b = 8.780 Å, c = 4.789 Å, β = 104.49 °
Li ×2 at 0.5000 0.8085 0.5000; neighbours 6 O at 1.99–2.04 Å
V ×2 at 0.0000 0.7881 0.0000; neighbours 6 O at 1.85–2.09 Å, 1 V at 2.50 Å
V ×2 at 0.0000 0.9955 0.5000; neighbours 6 O at 1.96–2.00 Å
V ×2 at 0.0000 0.5033 0.0000; neighbours 6 O at 1.82–2.07 Å, 1 V at 2.50 Å
O ×4 at 0.2303 0.8414 0.7550; neighbours 3 V at 1.85–2.07 Å, 1 Li at 1.99 Å
O ×4 at 0.7549 0.6481 0.7534; neighbours 3 V at 1.89–2.00 Å, 1 Li at 2.04 Å
O ×4 at 0.7444 0.9632 0.7693; neighbours 3 V at 1.82–2.09 Å, 1 Li at 2.02 Å
Volume 96.2 Å³ per formula unit, formation energy -2395 kJ/mol

### CeNiGe3
Space group Cmmm (No. 65), 20 atoms in the conventional cell
Cell: a = 4.116 Å, b = 21.679 Å, c = 4.154 Å
Ce ×4 at 0.0000 0.8319 0.0000; neighbours 10 Ge at 3.11–3.25 Å, 4 Ni at 3.20 Å, 6 Ce at 4.10–4.15 Å
Ni ×4 at 0.0000 0.6087 0.5000; neighbours 5 Ge at 2.34–2.37 Å, 4 Ce at 3.20 Å
Ge ×4 at 0.0000 0.5565 0.0000; neighbours 2 Ni at 2.37 Å, 1 Ge at 2.45 Å, 2 Ce at 3.18 Å
Ge ×4 at 0.0000 0.7165 0.5000; neighbours 1 Ni at 2.34 Å, 2 Ge at 2.52 Å, 6 Ce at 3.11–3.25 Å
Ge ×4 at 0.0000 0.9435 0.5000; neighbours 2 Ni at 2.35 Å, 1 Ge at 2.45 Å, 2 Ce at 3.19 Å
Volume 92.7 Å³ per formula unit, formation energy -334 kJ/mol

### LiFe3P3O13
Space group Pm (No. 6), 40 atoms in the conventional cell
Cell: a = 7.344 Å, b = 6.222 Å, c = 10.304 Å, β = 99.82 °
Li ×1 at 0.3732 0.5000 0.8626; neighbours 5 O at 1.89–2.28 Å
Li ×1 at 0.6171 0.0000 0.1434; neighbours 5 O at 1.97–2.35 Å
Fe ×1 at 0.6328 0.0000 0.8020; neighbours 6 O at 1.72–1.98 Å
Fe ×1 at 0.3661 0.5000 0.2020; neighbours 6 O at 1.88–2.10 Å
Fe ×1 at 0.2218 0.0000 0.5501; neighbours 5 O at 1.88–2.04 Å
Fe ×2 at 0.0055 0.2595 0.0038; neighbours 6 O at 1.90–2.19 Å
Fe ×1 at 0.7796 0.5000 0.4447; neighbours 5 O at 1.86–1.96 Å
P ×1 at 0.7812 0.0000 0.5225; neighbours 4 O at 1.51–1.56 Å
P ×1 at 0.2257 0.5000 0.4852; neighbours 4 O at 1.52–1.54 Å
P ×1 at 0.2700 0.0000 0.2282; neighbours 4 O at 1.51–1.59 Å
P ×1 at 0.7280 0.5000 0.7685; neighbours 4 O at 1.49–1.56 Å
P ×1 at 0.6926 0.5000 0.1177; neighbours 4 O at 1.52 Å
P ×1 at 0.3086 0.0000 0.8774; neighbours 4 O at 1.52–1.56 Å
O ×1 at 0.6550 0.5000 0.2601; neighbours 1 P at 1.54 Å, 2 Fe at 1.96–2.10 Å
O ×2 at 0.2663 0.3013 0.5722; neighbours 1 P at 1.53 Å, 1 Fe at 1.91 Å
O ×1 at 0.2099 0.0000 0.3612; neighbours 1 P at 1.51 Å, 1 Fe at 1.93 Å
O ×2 at 0.7951 0.2933 0.0929; neighbours 1 P at 1.53 Å, 1 Fe at 1.94 Å, 1 Li at 2.35 Å
O ×1 at 0.3514 0.5000 0.3825; neighbours 1 P at 1.52 Å, 1 Fe at 1.88 Å
O ×1 at 0.1284 0.5000 0.0932; neighbours 3 Fe at 1.90 Å
O ×1 at 0.6553 0.0000 0.6305; neighbours 1 P at 1.56 Å, 1 Fe at 1.80 Å
O ×2 at 0.2061 0.7958 0.9006; neighbours 1 P at 1.52 Å, 1 Fe at 1.99 Å, 1 Li at 2.28 Å
O ×1 at 0.9818 0.0000 0.5916; neighbours 1 P at 1.52 Å, 1 Fe at 1.88 Å
O ×1 at 0.0229 0.5000 0.4159; neighbours 1 P at 1.54 Å, 1 Fe at 1.86 Å
O ×2 at 0.3869 0.8099 0.2006; neighbours 1 P at 1.52 Å, 1 Fe at 1.93 Å, 1 Li at 2.22 Å
O ×1 at 0.8548 0.0000 0.8887; neighbours 3 Fe at 1.72–2.19 Å
O ×2 at 0.6077 0.3099 0.7989; neighbours 1 P at 1.54 Å, 1 Fe at 1.94 Å, 1 Li at 2.28 Å
O ×1 at 0.4964 0.5000 0.0399; neighbours 1 P at 1.52 Å, 1 Li at 1.89 Å, 1 Fe at 2.06 Å
O ×1 at 0.7784 0.5000 0.6340; neighbours 1 P at 1.49 Å, 1 Fe at 1.95 Å
O ×2 at 0.7309 0.1966 0.4373; neighbours 1 P at 1.51 Å, 1 Fe at 1.92 Å
O ×1 at 0.3624 0.0000 0.7387; neighbours 1 P at 1.55 Å, 2 Fe at 1.98–2.04 Å
O ×1 at 0.9086 0.5000 0.8730; neighbours 1 P at 1.56 Å, 2 Fe at 2.06 Å
O ×1 at 0.0898 0.0000 0.1186; neighbours 1 P at 1.59 Å, 2 Fe at 2.03 Å
O ×1 at 0.5115 0.0000 0.9545; neighbours 1 P at 1.56 Å, 1 Fe at 1.93 Å, 1 Li at 1.97 Å
Volume 232.0 Å³ per formula unit, formation energy -4123 kJ/mol

---

# Relaxed crystal structures (±6 kJ/mol per atom)

### CdGeN2
Space group I-42d (No. 122), 16 atoms in the conventional cell
Cell: a = 4.889 Å, c = 8.618 Å
Cd ×4 at 0.0000 0.5000 0.7500; neighbours 4 N at 2.25 Å
Ge ×4 at 0.5000 0.0000 0.7500; neighbours 4 N at 1.86 Å
N ×8 at 0.3172 0.7500 0.6250; neighbours 2 Ge at 1.86 Å, 2 Cd at 2.25 Å
Volume 51.5 Å³ per formula unit, formation energy -33 kJ/mol
Same arrangement of atoms: MgSiN2, MnGeP2, CoSiN2, MgSiAs2

### EuCdPb
Space group P6_3mc (No. 186), 6 atoms in the conventional cell
Cell: a = 4.963 Å, c = 7.904 Å
Eu ×2 at 0.0000 0.0000 0.2506; neighbours 6 Cd at 3.29–3.70 Å, 6 Pb at 3.31–3.67 Å, 2 Eu at 3.95 Å
Cd ×2 at 0.3333 0.6667 0.4547; neighbours 4 Pb at 2.95–3.26 Å, 6 Eu at 3.29–3.70 Å
Pb ×2 at 0.3333 0.6667 0.0417; neighbours 4 Cd at 2.95–3.26 Å, 6 Eu at 3.31–3.67 Å
Volume 84.3 Å³ per formula unit, formation energy -168 kJ/mol
Same arrangement of atoms: SrHgSn, YbAuBi, YbZnPb, ScAuGe

### Pu4Bi3
Space group I-43d (No. 220), 28 atoms in the conventional cell
Cell: a = 9.423 Å
Pu ×16 at 0.9236 0.4236 0.0764; neighbours 6 Bi at 3.19–3.33 Å, 11 Pu at 3.57–4.56 Å
Bi ×12 at 0.1250 0.0000 0.7500; neighbours 8 Pu at 3.19–3.33 Å
Volume 209.1 Å³ per formula unit, formation energy -503 kJ/mol
Same arrangement of atoms: Sm4Sn3, Ce4As3, Ba4Bi3, Er4Sb3

### ThWB4
Space group Cmmm (No. 65), 24 atoms in the conventional cell
Cell: a = 7.475 Å, b = 9.624 Å, c = 3.751 Å
Th ×4 at 0.5000 0.1987 0.0000; neighbours 14 B at 2.77–2.87 Å, 4 W at 3.12–3.17 Å, 5 Th at 3.75–3.87 Å
B ×8 at 0.2215 0.8443 0.5000; neighbours 3 B at 1.77–1.88 Å, 2 W at 2.43 Å, 4 Th at 2.83–2.87 Å
B ×4 at 0.3729 0.0000 0.5000; neighbours 3 B at 1.88–1.90 Å, 2 W at 2.41 Å, 4 Th at 2.84 Å
B ×4 at 0.5000 0.4099 0.5000; neighbours 3 B at 1.73–1.77 Å, 4 W at 2.43 Å, 2 Th at 2.77 Å
W ×4 at 0.1706 0.0000 0.0000; neighbours 10 B at 2.41–2.43 Å, 3 W at 2.55–3.75 Å, 4 Th at 3.12–3.17 Å
Volume 67.5 Å³ per formula unit, formation energy -328 kJ/mol

### Ba2Zr2Si3O12
Space group P2_13 (No. 198), 76 atoms in the conventional cell
Cell: a = 10.265 Å
Ba ×4 at 0.5488 0.5488 0.5488; neighbours 9 O at 2.82–3.29 Å
Ba ×4 at 0.3201 0.3201 0.3201; neighbours 15 O at 2.92–3.63 Å
Zr ×4 at 0.8354 0.8354 0.8354; neighbours 6 O at 2.03–2.07 Å
Zr ×4 at 0.1044 0.1044 0.1044; neighbours 6 O at 2.08–2.10 Å
Si ×12 at 0.5240 0.7109 0.8785; neighbours 4 O at 1.60–1.63 Å
O ×12 at 0.5141 0.5635 0.8210; neighbours 1 Si at 1.63 Å, 1 Zr at 2.10 Å, 2 Ba at 2.82–3.63 Å
O ×12 at 0.7644 0.9832 0.9536; neighbours 1 Si at 1.61 Å, 1 Zr at 2.07 Å, 3 Ba at 2.99–3.51 Å
O ×12 at 0.5539 0.3083 0.7202; neighbours 1 Si at 1.63 Å, 1 Zr at 2.08 Å, 2 Ba at 3.03–3.06 Å
O ×12 at 0.6734 0.7466 0.9050; neighbours 1 Si at 1.60 Å, 1 Zr at 2.03 Å, 1 Ba at 2.92 Å
Volume 270.4 Å³ per formula unit, formation energy -6352 kJ/mol
Same arrangement of atoms: K2Be3Ni2F12, K2Mg2Be3F12, K2Be3Co2F12

### Cu11Al2B13
Space group P1 (No. 1), 52 atoms in the conventional cell
Cell: a = 7.752 Å, b = 8.005 Å, c = 8.323 Å, α = 84.83 °, β = 84.35 °, γ = 85.68 °
Al ×1 at 0.7548 0.5785 0.4109; neighbours 1 B at 2.18 Å, 8 Cu at 2.48–2.83 Å, 2 Al at 2.82–2.95 Å
Al ×1 at 0.3144 0.6432 0.6545; neighbours 2 B at 2.38–2.44 Å, 9 Cu at 2.49–3.06 Å, 1 Al at 2.91 Å
Al ×1 at 0.4306 0.4530 0.3767; neighbours 8 Cu at 2.38–2.71 Å, 3 Al at 2.81–2.91 Å
Al ×1 at 0.6248 0.2881 0.6194; neighbours 2 B at 2.22–2.41 Å, 8 Cu at 2.54–2.94 Å, 2 Al at 2.81–2.95 Å
Cu ×1 at 0.1008 0.4557 0.8681; neighbours 5 B at 2.05–2.56 Å, 6 Cu at 2.50–2.93 Å, 1 Al at 2.73 Å
Cu ×1 at 0.9269 0.5652 0.1170; neighbours 5 B at 2.17–2.42 Å, 6 Cu at 2.54–2.75 Å, 1 Al at 2.68 Å
Cu ×1 at 0.7260 0.4320 0.9463; neighbours 4 B at 2.16–2.25 Å, 9 Cu at 2.51–3.20 Å
Cu ×1 at 0.4933 0.1042 0.8733; neighbours 5 B at 2.09–2.29 Å, 5 Cu at 2.57–3.00 Å, 1 Al at 2.63 Å
Cu ×1 at 0.2750 0.5576 0.1047; neighbours 3 B at 2.04–2.32 Å, 8 Cu at 2.50–2.71 Å, 1 Al at 2.71 Å
Cu ×1 at 0.5634 0.8796 0.3123; neighbours 3 B at 2.16–2.28 Å, 5 Cu at 2.37–2.68 Å, 1 Al at 2.83 Å
Cu ×1 at 0.4680 0.2740 0.1230; neighbours 3 B at 2.15–2.19 Å, 7 Cu at 2.44–3.00 Å, 1 Al at 2.64 Å
Cu ×1 at 0.4621 0.7578 0.9169; neighbours 5 B at 2.07–2.50 Å, 7 Cu at 2.50–3.20 Å, 1 Al at 2.82 Å
Cu ×1 at 0.0225 0.2094 0.4733; neighbours 5 B at 2.11–2.53 Å, 6 Cu at 2.48–2.93 Å
Cu ×1 at 0.2136 0.9562 0.5692; neighbours 5 B at 2.18–2.30 Å, 6 Cu at 2.44–3.13 Å, 1 Al at 2.62 Å
Cu ×1 at 0.7754 0.0143 0.4445; neighbours 5 B at 2.13–2.54 Å, 6 Cu at 2.43–2.68 Å, 1 Al at 2.85 Å
Cu ×1 at 0.9916 0.7672 0.4832; neighbours 5 B at 2.13–2.52 Å, 5 Cu at 2.46–2.90 Å, 2 Al at 2.61–3.06 Å
Cu ×1 at 0.2921 0.3208 0.6333; neighbours 2 B at 2.10–2.20 Å, 3 Al at 2.48–2.62 Å, 8 Cu at 2.49–3.13 Å
Cu ×1 at 0.7380 0.3107 0.2709; neighbours 3 B at 2.15–2.50 Å, 3 Al at 2.55–2.94 Å, 7 Cu at 2.58–2.93 Å
Cu ×1 at 0.6406 0.6158 0.6958; neighbours 2 B at 2.41–2.43 Å, 5 Cu at 2.42–2.55 Å, 3 Al at 2.48–2.77 Å
Cu ×1 at 0.3002 0.7415 0.3466; neighbours 3 B at 2.20–2.23 Å, 6 Cu at 2.37–2.75 Å, 2 Al at 2.45–2.62 Å
Cu ×1 at 0.1003 0.4988 0.3762; neighbours 3 B at 2.30–2.45 Å, 7 Cu at 2.46–2.93 Å, 2 Al at 2.56–2.70 Å
Cu ×1 at 0.9079 0.4441 0.6467; neighbours 4 B at 2.22–2.68 Å, 7 Cu at 2.42–3.06 Å, 2 Al at 2.51–2.64 Å
Cu ×1 at 0.4249 0.4278 0.8617; neighbours 8 Cu at 2.44–2.76 Å, 2 Al at 2.49–2.69 Å, 1 B at 2.59 Å
Cu ×1 at 0.5877 0.6142 0.1645; neighbours 1 B at 2.10 Å, 2 Al at 2.38–2.52 Å, 8 Cu at 2.51–3.00 Å
Cu ×1 at 0.4641 0.1513 0.4202; neighbours 2 B at 2.05–2.26 Å, 2 Al at 2.41–2.54 Å, 7 Cu at 2.47–2.72 Å
Cu ×1 at 0.5155 0.9122 0.6310; neighbours 1 B at 2.17 Å, 7 Cu at 2.44–2.68 Å, 1 Al at 2.73 Å
B ×1 at 0.8337 0.8006 0.2573; neighbours 3 B at 1.66–1.85 Å, 4 Cu at 2.16–2.40 Å, 1 Al at 2.18 Å
B ×1 at 0.2128 0.8689 0.8252; neighbours 4 B at 1.70–1.79 Å, 2 Cu at 2.18–2.24 Å, 1 Al at 2.44 Å
B ×1 at 0.2326 0.2339 0.2806; neighbours 3 B at 1.76–1.81 Å, 4 Cu at 2.17–2.45 Å
B ×1 at 0.8726 0.1654 0.6964; neighbours 4 B at 1.72–1.81 Å, 2 Cu at 2.11–2.26 Å, 1 Al at 2.22 Å
B ×1 at 0.2502 0.0012 0.9746; neighbours 5 B at 1.64–1.81 Å, 2 Cu at 2.18–2.50 Å
B ×1 at 0.6864 0.9309 0.9566; neighbours 5 B at 1.72–2.01 Å, 2 Cu at 2.09–2.37 Å
B ×1 at 0.9213 0.9543 0.6483; neighbours 4 B at 1.70–1.78 Å, 4 Cu at 2.13–2.53 Å
B ×1 at 0.9657 0.9570 0.2267; neighbours 5 B at 1.66–1.76 Å, 2 Cu at 2.28–2.52 Å
B ×1 at 0.8991 0.2134 0.9008; neighbours 5 B at 1.69–1.83 Å, 3 Cu at 2.16–2.68 Å
B ×1 at 0.8983 0.6315 0.8313; neighbours 3 B at 1.68–1.80 Å, 5 Cu at 2.05–2.42 Å
B ×1 at 0.1065 0.1898 0.9609; neighbours 6 B at 1.72–1.90 Å, 1 Cu at 2.20 Å
B ×1 at 0.9185 0.1446 0.1147; neighbours 6 B at 1.73–1.88 Å, 1 Cu at 2.26 Å
B ×1 at 0.8420 0.8402 0.8235; neighbours 6 B at 1.69–1.75 Å
B ×1 at 0.1882 0.9366 0.1767; neighbours 5 B at 1.68–1.76 Å, 1 Cu at 2.20 Å
B ×1 at 0.2449 0.0888 0.7892; neighbours 4 B at 1.64–1.90 Å, 3 Cu at 2.13–2.24 Å
B ×1 at 0.7687 0.9861 0.1440; neighbours 5 B at 1.71–1.84 Å, 2 Cu at 2.18–2.54 Å
B ×1 at 0.7235 0.0156 0.7384; neighbours 4 B at 1.70–1.88 Å, 3 Cu at 2.12–2.44 Å, 1 Al at 2.41 Å
B ×1 at 0.0646 0.2260 0.7525; neighbours 4 B at 1.69–1.79 Å, 4 Cu at 2.10–2.39 Å
B ×1 at 0.2964 0.0188 0.3130; neighbours 2 B at 1.68–1.76 Å, 4 Cu at 2.05–2.28 Å
B ×1 at 0.0692 0.7564 0.2050; neighbours 4 B at 1.76–1.85 Å, 5 Cu at 2.17–2.41 Å
B ×1 at 0.0164 0.2975 0.2250; neighbours 3 B at 1.72–1.84 Å, 4 Cu at 2.13–2.33 Å
B ×1 at 0.0454 0.7847 0.7413; neighbours 4 B at 1.70–1.80 Å, 2 Cu at 2.25–2.28 Å, 1 Al at 2.38 Å
B ×1 at 0.1922 0.3197 0.0830; neighbours 3 B at 1.72–1.77 Å, 4 Cu at 2.08–2.59 Å
B ×1 at 0.2022 0.7986 0.0246; neighbours 4 B at 1.70–1.76 Å, 2 Cu at 2.04–2.14 Å
B ×1 at 0.7106 0.1620 0.0233; neighbours 4 B at 1.71–2.01 Å, 4 Cu at 2.15–2.50 Å
B ×1 at 0.7233 0.7044 0.9471; neighbours 3 B at 1.68–1.82 Å, 5 Cu at 2.07–2.43 Å
Volume 255.3 Å³ per formula unit, formation energy 721 kJ/mol